## Solid-state reactions, energies at 0 K (computed, machine-learned potential)

5 Fe2O3 + H2O ⟶ 2 Fe5HO8   11 ± 20 kcal/mol
SiS2 + Nd2S3 ⟶ Nd2SiS5   -7 ± 4 kcal/mol
2 EuCl2 + RbCl ⟶ RbEu2Cl5   -4 ± 1.3 kcal/mol
3 Ag2O + SrO ⟶ Ag6SrO4   -11 ± 4 kcal/mol